Relaxed crystal structures (calculated, ±0.05 eV/atom)

LiMn3B3O9
Space group P-1 (No. 2), 32 atoms in the conventional cell
Cell: a = 5.652 Å, b = 7.825 Å, c = 9.045 Å, α = 108.36 °, β = 105.73 °, γ = 100.39 °
Li ×2 at 0.8338 0.1483 0.2637; neighbours 4 O at 1.86–1.97 Å
Mn ×2 at 0.2657 0.5126 0.6278; neighbours 5 O at 2.03–2.17 Å
Mn ×2 at 0.4396 0.1772 0.6736; neighbours 5 O at 1.89–2.09 Å
Mn ×2 at 0.8899 0.1523 0.9383; neighbours 5 O at 1.83–2.25 Å
B ×2 at 0.0990 0.8542 0.4000; neighbours 3 O at 1.36–1.39 Å
B ×2 at 0.5702 0.8283 0.9771; neighbours 3 O at 1.33–1.42 Å
B ×2 at 0.8116 0.5460 0.7280; neighbours 3 O at 1.35–1.40 Å
O ×2 at 0.4626 0.7682 0.8127; neighbours 1 B at 1.33 Å, 1 Li at 1.94 Å, 1 Mn at 2.03 Å
O ×2 at 0.0757 0.3965 0.3712; neighbours 1 B at 1.37 Å, 1 Li at 1.93 Å, 2 Mn at 2.08–2.17 Å
O ×2 at 0.8251 0.9492 0.0621; neighbours 1 B at 1.42 Å, 2 Mn at 1.92–2.25 Å, 1 Li at 1.97 Å
O ×2 at 0.2113 0.9287 0.5683; neighbours 1 B at 1.36 Å, 1 Li at 1.86 Å, 1 Mn at 1.90 Å
O ×2 at 0.8523 0.7336 0.3221; neighbours 1 B at 1.38 Å, 2 Mn at 1.91–2.15 Å
O ×2 at 0.5649 0.1953 0.9195; neighbours 1 B at 1.39 Å, 2 Mn at 1.90–2.09 Å
O ×2 at 0.7579 0.1042 0.6941; neighbours 1 B at 1.39 Å, 2 Mn at 1.96–2.01 Å
O ×2 at 0.4163 0.6016 0.3533; neighbours 1 B at 1.40 Å, 2 Mn at 1.89–2.14 Å
O ×2 at 0.0920 0.3776 0.1044; neighbours 1 B at 1.35 Å, 1 Mn at 1.83 Å
Volume 174.8 Å³ per formula unit, formation energy -2.335 eV/atom

Li13Si4
Space group Pbam (No. 55), 34 atoms in the conventional cell
Cell: a = 7.903 Å, b = 14.988 Å, c = 4.425 Å
Li ×4 at 0.7658 0.1561 0.0000; neighbours 8 Li at 2.64–3.14 Å, 3 Si at 2.77–2.86 Å
Li ×4 at 0.3458 0.5247 0.0000; neighbours 6 Li at 2.55–2.78 Å, 5 Si at 2.69–2.93 Å
Li ×4 at 0.7560 0.4034 0.5000; neighbours 6 Li at 2.59–2.94 Å, 4 Si at 2.65–2.86 Å
Li ×4 at 0.4073 0.6926 0.0000; neighbours 7 Li at 2.56–2.94 Å, 2 Si at 2.59–2.61 Å
Li ×4 at 0.5892 0.7447 0.5000; neighbours 3 Si at 2.63 Å, 6 Li at 2.66–2.82 Å
Li ×4 at 0.9070 0.6057 0.5000; neighbours 6 Li at 2.66–2.82 Å, 3 Si at 2.69–2.75 Å
Li ×2 at 0.0000 0.5000 0.0000; neighbours 2 Si at 2.49 Å, 8 Li at 2.76–3.14 Å
Si ×4 at 0.9255 0.0687 0.5000; neighbours 1 Si at 2.37 Å, 10 Li at 2.64–2.93 Å
Si ×4 at 0.5849 0.8398 0.0000; neighbours 11 Li at 2.49–2.89 Å
Volume 262.1 Å³ per formula unit, formation energy -0.257 eV/atom